Mixtures of solids and their lowest-energy products at 0 K (calculated, from a machine-learned potential)

3 MnO2 + 2 ZnO = Zn2Mn3O8   -0.38 ± 0.2 eV
3 Tl2Te + 2 Ho = 6 Tl + Ho2Te3   -5.96 ± 0.4 eV

Average Mg voltages between lowest structures, 0 K (±0.13 V)

composition without Mg  step                        Mg per unit of it  voltage against Mg metal (V)
Mn2O3                   Mn2O3 to MgMn2O3            0 to 1             2.05
Mn5O8                   Mn5O8 to MgMn5O8            0 to 1             2.70
Mn5TiP6O24              Mn5TiP6O24 to MgMn5TiP6O24  0 to 1             3.08

Mixtures of solids and their lowest-energy products at 0 K

MnO + Tc: no products of lower energy found
Na2Te + OsTe2: no products of lower energy found
Lu2O3 + Nb: no products of lower energy found
HgBr2 + GaBr3: no products of lower energy found

MnO + Tm2O3: no products of lower energy found

Ce2Se3 + ThSe2: no products of lower energy found

Average Zn voltages between lowest structures, 0 K

composition without Zn  step                  Zn per unit of it  voltage against Zn metal (V)
Mg6MnO8                 Mg6MnO8 to Mg6ZnMnO8  0 to 1             0.64
MnO2                    MnO2 to ZnMn2O4       0 to 0.5           1.60

MMn2O5 in Pbam (No. 55): M = Pr, Sm, Eu and Gd (±3 kJ/mol per atom)

| compound | a (Å) | b (Å) | c (Å) | energy of formation (kJ/mol) |
| --- | --- | --- | --- | --- |
| PrMn2O5 | 7.498 | 8.621 | 5.692 | -2035 |
| SmMn2O5 | 7.375 | 8.556 | 5.678 | -2043 |
| EuMn2O5 | 7.351 | 8.539 | 5.675 | -1953 |
| GdMn2O5 | 7.309 | 8.522 | 5.674 | -2052 |